# Relaxed crystal structures (calculated, ±5 kJ/mol per atom)

VP3O9
Space group P2_12_12_1 (No. 19), 52 atoms in the conventional cell
Cell: a = 8.371 Å, b = 8.438 Å, c = 8.508 Å
V ×4 at 0.1322 0.6418 0.1491; neighbours 6 O at 1.97–2.03 Å
P ×4 at 0.7020 0.8050 0.4500; neighbours 4 O at 1.48–1.59 Å
P ×4 at 0.3172 0.9882 0.6899; neighbours 4 O at 1.49–1.58 Å
P ×4 at 0.5316 0.3206 0.3102; neighbours 4 O at 1.48–1.60 Å
O ×4 at 0.9580 0.2254 0.8548; neighbours 2 P at 1.58 Å
O ×4 at 0.3079 0.5840 0.6360; neighbours 1 P at 1.48 Å, 1 V at 1.97 Å
O ×4 at 0.0969 0.6229 0.9155; neighbours 1 P at 1.48 Å, 1 V at 2.02 Å
O ×4 at 0.1340 0.3120 0.6350; neighbours 1 P at 1.48 Å, 1 V at 2.00 Å
O ×4 at 0.3443 0.3372 0.8856; neighbours 1 P at 1.48 Å, 1 V at 2.03 Å
O ×4 at 0.8574 0.5348 0.7557; neighbours 2 P at 1.58–1.60 Å
O ×4 at 0.6011 0.4074 0.6768; neighbours 1 P at 1.49 Å, 1 V at 2.01 Å
O ×4 at 0.3989 0.1281 0.6199; neighbours 1 P at 1.49 Å, 1 V at 1.97 Å
O ×4 at 0.7180 0.3661 0.9470; neighbours 2 P at 1.58 Å
Volume 150.2 Å³ per formula unit, formation energy −3128 kJ/mol

S
Space group P2_1/c (No. 14), 72 atoms in the conventional cell
Cell: a = 7.900 Å, b = 13.779 Å, c = 16.752 Å, β = 103.73 °
S ×4 at 0.8947 0.0175 0.8557; neighbours 2 S at 2.05–2.09 Å
S ×4 at 0.2725 0.4793 0.1259; neighbours 2 S at 2.07 Å
S ×4 at 0.7170 0.7608 0.8452; neighbours 2 S at 2.05–2.08 Å
S ×4 at 0.7017 0.3172 0.1412; neighbours 2 S at 2.06 Å
S ×4 at 0.1005 0.8807 0.0549; neighbours 2 S at 2.05–2.08 Å
S ×4 at 0.5010 0.4668 0.6269; neighbours 2 S at 2.06 Å
S ×4 at 0.6412 0.2673 0.8225; neighbours 2 S at 2.05 Å
S ×4 at 0.3276 0.4224 0.3803; neighbours 2 S at 2.06 Å
S ×4 at 0.5207 0.8007 0.6020; neighbours 2 S at 2.05–2.08 Å
S ×4 at 0.7934 0.6537 0.9307; neighbours 2 S at 2.05–2.07 Å
S ×4 at 0.5439 0.6771 0.5346; neighbours 2 S at 2.06 Å
S ×4 at 0.3632 0.5077 0.7117; neighbours 2 S at 2.06–2.09 Å
S ×4 at 0.9031 0.7328 0.2756; neighbours 2 S at 2.06–2.08 Å
S ×4 at 0.1341 0.7006 0.3586; neighbours 2 S at 2.06 Å
S ×4 at 0.2515 0.5844 0.9439; neighbours 2 S at 2.06 Å
S ×4 at 0.9066 0.5058 0.8029; neighbours 2 S at 2.05–2.07 Å
S ×4 at 0.8933 0.2438 0.3928; neighbours 2 S at 2.07 Å
S ×4 at 0.1413 0.4642 0.8764; neighbours 2 S at 2.05–2.08 Å
Volume 24.6 Å³ per formula unit, formation energy 3 kJ/mol

N2
Space group Pm-3m (No. 221), 1 atoms in the conventional cell
Cell: a = 1.876 Å
N ×1 at 0.0000 0.0000 0.0000
Volume 13.2 Å³ per formula unit, formation energy 706 kJ/mol

W2HgIn
Space group Fm-3m (No. 225), 16 atoms in the conventional cell
Cell: a = 6.534 Å
In ×4 at 0.0000 0.5000 0.5000; neighbours 8 W at 2.83 Å, 6 Hg at 3.27 Å
Hg ×4 at 0.0000 0.5000 0.0000; neighbours 8 W at 2.83 Å, 6 In at 3.27 Å
W ×8 at 0.2500 0.7500 0.7500; neighbours 4 Hg at 2.83 Å, 4 In at 2.83 Å, 6 W at 3.27 Å
Volume 69.7 Å³ per formula unit, formation energy 358 kJ/mol
Same arrangement of atoms: LiSc2Ru, VRu2Si, Tm2RhCu, MgErAg2

Na3LaNbSi2PO12
Space group Cc (No. 9), 240 atoms in the conventional cell
Cell: a = 15.787 Å, b = 26.771 Å, c = 9.123 Å, β = 125.10 °
Na ×4 at 0.2572 0.7279 0.5077; neighbours 4 O at 2.24–2.86 Å
Na ×4 at 0.7334 0.9200 0.4416; neighbours 6 O at 2.25–3.02 Å
Na ×4 at 0.6985 0.5433 0.3944; neighbours 4 O at 2.23–2.36 Å
Na ×4 at 0.4654 0.9598 0.2693; neighbours 6 O at 2.21–3.02 Å
Na ×4 at 0.4796 0.6327 0.2335; neighbours 7 O at 2.32–2.79 Å
Na ×4 at 0.0212 0.7942 0.2276; neighbours 7 O at 2.40–2.95 Å
Na ×4 at 0.2923 0.8405 0.4979; neighbours 6 O at 2.19–2.72 Å
Na ×4 at 0.3281 0.5222 0.3668; neighbours 7 O at 2.33–2.75 Å
Na ×4 at 0.2209 0.6943 0.1029; neighbours 7 O at 2.22–2.97 Å
La ×4 at 0.9362 0.7249 0.8474; neighbours 8 O at 2.21–2.95 Å
La ×4 at 0.3993 0.9132 0.8958; neighbours 7 O at 2.28–2.71 Å
La ×4 at 0.3666 0.5987 0.7910; neighbours 7 O at 2.24–3.34 Å
Nb ×4 at 0.1134 0.7633 0.6606; neighbours 6 O at 1.90–2.19 Å
Nb ×4 at 0.6068 0.9121 0.6625; neighbours 6 O at 1.91–2.15 Å
Nb ×4 at 0.5966 0.5794 0.6543; neighbours 6 O at 1.91–2.11 Å
Si ×4 at 0.3435 0.7137 0.9451; neighbours 4 O at 1.58–1.69 Å
Si ×4 at 0.8631 0.8602 0.9422; neighbours 4 O at 1.59–1.66 Å
Si ×4 at 0.8510 0.5489 0.9711; neighbours 4 O at 1.57–1.71 Å
Si ×4 at 0.6616 0.6953 0.5720; neighbours 4 O at 1.59–1.72 Å
Si ×4 at 0.1295 0.8777 0.5572; neighbours 4 O at 1.57–1.70 Å
Si ×4 at 0.1350 0.5219 0.5121; neighbours 4 O at 1.57–1.71 Å
P ×4 at 0.0086 0.6863 0.2895; neighbours 4 O at 1.49–1.58 Å
P ×4 at 0.5406 0.8534 0.2626; neighbours 4 O at 1.50–1.57 Å
P ×4 at 0.4854 0.5169 0.2440; neighbours 4 O at 1.50–1.57 Å
O ×4 at 0.1470 0.8161 0.5561; neighbours 1 Si at 1.67 Å, 1 Nb at 1.94 Å, 2 Na at 2.54–2.72 Å
O ×4 at 0.6474 0.9594 0.5423; neighbours 1 Si at 1.69 Å, 1 Nb at 2.01 Å, 3 Na at 2.29–2.73 Å
O ×4 at 0.6051 0.6411 0.5577; neighbours 1 Si at 1.67 Å, 1 Nb at 1.91 Å, 1 Na at 2.45 Å
O ×4 at 0.8938 0.8157 0.8660; neighbours 1 Si at 1.59 Å, 3 Na at 2.40–2.76 Å, 1 La at 2.55 Å
O ×4 at 0.3547 0.9895 0.9959; neighbours 1 Si at 1.60 Å, 2 Na at 2.21–2.26 Å, 1 La at 2.50 Å
O ×4 at 0.3273 0.6543 0.9456; neighbours 1 Si at 1.61 Å, 1 La at 2.37 Å, 3 Na at 2.40–2.97 Å
O ×4 at 0.4233 0.8516 0.1532; neighbours 1 P at 1.52 Å, 2 La at 2.64–2.71 Å, 1 Na at 3.02 Å
O ×4 at 0.9323 0.9806 0.2920; neighbours 1 P at 1.50 Å, 1 La at 2.36 Å, 1 Na at 2.39 Å
O ×4 at 0.9444 0.6652 0.3469; neighbours 1 P at 1.49 Å, 1 La at 2.34 Å, 1 Na at 2.67 Å
O ×4 at 0.5845 0.8012 0.2609; neighbours 1 P at 1.56 Å, 1 Nb at 2.12 Å, 1 Na at 2.58 Å, 1 La at 2.95 Å
O ×4 at 0.0583 0.9891 0.2060; neighbours 1 P at 1.57 Å, 1 Nb at 2.07 Å, 1 Na at 2.36 Å
O ×4 at 0.0671 0.6443 0.2596; neighbours 1 P at 1.58 Å, 1 Nb at 2.02 Å
O ×4 at 0.2520 0.7371 0.7494; neighbours 1 Si at 1.64 Å, 1 Nb at 1.97 Å, 1 Na at 2.27 Å
O ×4 at 0.7477 0.8837 0.7865; neighbours 1 Si at 1.66 Å, 1 Nb at 1.98 Å, 2 Na at 2.56–2.73 Å
O ×4 at 0.7400 0.5609 0.7653; neighbours 1 Si at 1.71 Å, 1 Nb at 1.94 Å
O ×4 at 0.7752 0.6906 0.7502; neighbours 1 Si at 1.59 Å, 1 Na at 2.27 Å, 1 La at 2.34 Å
O ×4 at 0.2215 0.9035 0.7324; neighbours 1 Si at 1.57 Å, 1 Na at 2.23 Å, 1 La at 2.32 Å
O ×4 at 0.2247 0.5454 0.6976; neighbours 1 Si at 1.58 Å, 2 Na at 2.33 Å, 1 La at 2.36 Å
O ×4 at 0.3277 0.7419 0.0793; neighbours 1 Si at 1.58 Å, 1 La at 2.21 Å, 1 Na at 2.22 Å
O ×4 at 0.8606 0.8393 0.1059; neighbours 1 Si at 1.62 Å, 2 Na at 2.24–2.43 Å, 1 La at 2.33 Å
O ×4 at 0.8417 0.5834 0.1002; neighbours 1 Si at 1.57 Å, 1 Na at 2.19 Å, 1 La at 2.30 Å
O ×4 at 0.6388 0.7024 0.3651; neighbours 1 Si at 1.72 Å, 1 Nb at 1.90 Å, 1 Na at 2.79 Å
O ×4 at 0.1185 0.8927 0.3655; neighbours 1 Si at 1.70 Å, 1 Nb at 1.91 Å, 2 Na at 2.67–2.95 Å
O ×4 at 0.1524 0.5416 0.3529; neighbours 1 Si at 1.71 Å, 1 Nb at 1.91 Å, 1 Na at 2.75 Å
O ×4 at 0.4656 0.7247 0.0085; neighbours 1 Si at 1.69 Å, 1 Nb at 1.94 Å
O ×4 at 0.9411 0.9088 0.0152; neighbours 1 Si at 1.65 Å, 1 Nb at 2.04 Å, 1 Na at 2.38 Å, 1 La at 3.34 Å
O ×4 at 0.9623 0.5680 0.9995; neighbours 1 Si at 1.70 Å, 1 Nb at 1.95 Å, 1 Na at 2.25 Å
O ×4 at 0.6031 0.7414 0.5891; neighbours 1 Si at 1.60 Å, 1 La at 2.44 Å, 2 Na at 2.46–2.48 Å
O ×4 at 0.0245 0.8849 0.5376; neighbours 1 Si at 1.57 Å, 1 La at 2.24 Å, 1 Na at 2.32 Å
O ×4 at 0.0165 0.5313 0.4203; neighbours 1 Si at 1.57 Å, 1 Na at 2.22 Å, 1 La at 2.28 Å
O ×4 at 0.0902 0.7227 0.4321; neighbours 1 P at 1.54 Å, 1 Nb at 2.19 Å, 2 Na at 2.31–2.45 Å
O ×4 at 0.5805 0.8590 0.4643; neighbours 1 P at 1.57 Å, 1 Nb at 2.15 Å, 2 Na at 2.31–3.02 Å, 1 La at 2.93 Å
O ×4 at 0.5599 0.5509 0.4082; neighbours 1 P at 1.56 Å, 1 Nb at 2.11 Å, 2 Na at 2.27–2.57 Å
O ×4 at 0.9369 0.7151 0.1139; neighbours 1 P at 1.53 Å, 3 Na at 2.40–2.86 Å, 1 La at 2.44 Å
O ×4 at 0.5753 0.8967 0.2052; neighbours 1 P at 1.50 Å, 2 Na at 2.25–2.72 Å, 1 La at 2.62 Å
O ×4 at 0.4042 0.5481 0.0848; neighbours 1 P at 1.52 Å, 3 Na at 2.38–2.56 Å, 1 La at 2.75 Å
Volume 262.9 Å³ per formula unit, formation energy −5515 kJ/mol

SiO2
Space group P622 (No. 177), 36 atoms in the conventional cell
Cell: a = 12.699 Å, c = 3.851 Å
Si ×12 at 0.9048 0.3344 0.8424; neighbours 4 O at 1.62–1.70 Å, 1 Si at 2.42 Å
O ×6 at 0.2977 0.2977 0.0000; neighbours 2 Si at 1.62 Å
O ×6 at 0.7780 0.2220 0.0000; neighbours 2 Si at 1.64 Å
O ×6 at 0.0000 0.5983 0.5000; neighbours 2 Si at 1.70 Å
O ×6 at 0.4414 0.5586 0.0000; neighbours 2 Si at 1.64 Å
Volume 44.8 Å³ per formula unit, formation energy −674 kJ/mol

Ge19Sb4I4
Space group P-43n (No. 218), 54 atoms in the conventional cell
Cell: a = 10.851 Å
Ge ×8 at 0.8223 0.8223 0.8223; neighbours 3 Ge at 2.45 Å, 1 Sb at 2.60 Å
Ge ×24 at 0.4908 0.6149 0.8150; neighbours 3 Ge at 2.45–2.50 Å, 1 Sb at 2.64 Å
Ge ×6 at 0.7500 0.0000 0.5000; neighbours 4 Ge at 2.49 Å
Sb ×8 at 0.6842 0.6842 0.6842; neighbours 4 Ge at 2.60–2.64 Å
I ×6 at 0.7500 0.5000 0.0000
I ×2 at 0.5000 0.5000 0.5000
Volume 638.9 Å³ per formula unit, formation energy −253 kJ/mol
Same arrangement of atoms: Ge19As4I4, Ge19P4Cl4

Mg2FeWO6
Space group P1 (No. 1), 10 atoms in the conventional cell
Cell: a = 5.134 Å, b = 5.141 Å, c = 5.464 Å, α = 117.43 °, β = 90.69 °, γ = 119.75 °
Mg ×1 at 0.2934 0.5690 0.8629; neighbours 6 O at 1.99–2.20 Å
Mg ×1 at 0.7962 0.5725 0.3679; neighbours 6 O at 2.05–2.14 Å
Fe ×1 at 0.5127 0.0033 0.5109; neighbours 6 O at 1.98–2.30 Å
W ×1 at 0.9990 0.9802 0.9814; neighbours 6 O at 1.86–2.01 Å
O ×1 at 0.0998 0.8120 0.1801; neighbours 1 W at 1.87 Å, 2 Mg at 2.07–2.20 Å, 1 Fe at 2.22 Å
O ×1 at 0.3669 0.4375 0.1728; neighbours 1 W at 1.86 Å, 2 Mg at 2.05–2.18 Å, 1 Fe at 2.30 Å
O ×1 at 0.7356 0.0856 0.1738; neighbours 1 W at 1.86 Å, 2 Mg at 2.06–2.20 Å, 1 Fe at 2.27 Å
O ×1 at 0.9021 0.0822 0.6917; neighbours 1 Fe at 1.98 Å, 2 Mg at 2.00–2.14 Å, 1 W at 2.01 Å
O ×1 at 0.1930 0.7934 0.6959; neighbours 1 W at 1.99 Å, 2 Mg at 1.99–2.10 Å, 1 Fe at 2.04 Å
O ×1 at 0.6171 0.5062 0.7005; neighbours 1 W at 1.97 Å, 2 Mg at 1.99–2.14 Å, 1 Fe at 2.05 Å
Volume 105.6 Å³ per formula unit, formation energy −2361 kJ/mol